## ZnZrO3 polymorphs (computed, from a machine-learned potential, ±7 meV/atom)

a) R3, 58.5 Å³ per formula unit, energy above the lowest 131 meV/atom
   Zr: 6 O at 2.05–2.15 Å
   Zn: 3 O at 2.00 Å
   O: 1 Zn at 2.00 Å, 2 Zr at 2.05–2.15 Å

b) R-3, 57.9 Å³ per formula unit, energy above the lowest 0 meV/atom
   Zr: 6 O at 2.03–2.18 Å
   Zn: 6 O at 2.06–2.26 Å
   O: 2 Zr at 2.03–2.18 Å, 2 Zn at 2.06–2.26 Å


## Zr polymorphs (±0.6 kJ/mol)

1) P6/mmm, 23.3 Å³ per formula unit, relative energy 41.8 kJ/mol; a = 3.009 Å, c = 2.975 Å
   Zr (0.000, 0.000, 0.000): 20 Zr at 2.98–4.23 Å
2) Im-3m, 22.6 Å³ per formula unit, relative energy 10.8 kJ/mol; a = 3.564 Å
   Zr (0.000, 0.000, 0.000): 14 Zr at 3.09–3.56 Å
3) Fm-3m, 22.9 Å³ per formula unit, relative energy 4.6 kJ/mol; a = 4.511 Å
   Zr (0.000, 0.000, 0.000): 12 Zr at 3.19 Å
4) P6/mmm, 22.8 Å³ per formula unit, relative energy 0.0 kJ/mol; a = 5.018 Å, c = 3.133 Å
   Zr (0.000, 0.000, 0.000): 14 Zr at 3.13–3.29 Å
   Zr (0.667, 0.333, 0.500): 17 Zr at 2.90–4.27 Å


## Zr2Al polymorphs (±1.9 kJ/mol)

A) I4/mcm, 62.2 Å³ per formula unit, energy above the lowest 7.9 kJ/mol; a = 6.798 Å, c = 5.387 Å
   Zr (0.152, 0.348, 0.500): 4 Al at 2.91 Å, 11 Zr at 2.93–3.65 Å
   Al (0.000, 0.000, 0.750): 2 Al at 2.69 Å, 8 Zr at 2.91 Å
B) P6_3/mmc, 60.8 Å³ per formula unit, energy above the lowest 0.0 kJ/mol; a = 4.884 Å, c = 5.888 Å
   Zr (0.000, 0.000, 0.000): 8 Zr at 2.94–3.18 Å, 6 Al at 3.18 Å
   Zr (0.333, 0.667, 0.750): 5 Al at 2.82–2.94 Å, 12 Zr at 3.18–4.08 Å
   Al (0.333, 0.667, 0.250): 11 Zr at 2.82–3.18 Å


## Zr2CoGa3 polymorphs (±4 kJ/mol)

a) Cm, 98.9 Å³ per formula unit, energy above the lowest 11.7 kJ/mol; a = 13.107 Å, b = 8.082 Å, c = 6.336 Å, β = 117.8 °
   Zr: 8 to 9 Ga at 2.71–3.34 Å, 3 Co at 2.77–3.31 Å, 6 Zr at 3.25–4.15 Å
   Ga: 1 to 3 Co at 2.38–2.78 Å, 1 to 5 Ga at 2.55–2.87 Å, 4 to 6 Zr at 2.71–3.34 Å
   Co: 5 to 6 Ga at 2.38–2.78 Å, 0 to 1 Co at 2.71 Å, 6 Zr at 2.77–3.31 Å
b) Cm, 99.1 Å³ per formula unit, energy above the lowest 0.0 kJ/mol; a = 9.756 Å, b = 4.149 Å, c = 6.493 Å, β = 131.0 °
   Zr: 9 Ga at 2.83–3.29 Å, 3 Co at 2.82–3.07 Å, 6 Zr at 3.30–4.15 Å
   Ga: 1 to 2 Co at 2.37–2.55 Å, 2 to 3 Ga at 2.51–2.84 Å, 6 Zr at 2.83–3.29 Å
   Co: 4 Ga at 2.37–2.55 Å, 6 Zr at 2.82–3.07 Å